# Crystal structures (computed, machine-learned potential, ±1.2 kcal/mol per atom)

Mg6ZrCo
Space group Pm (No. 6), 8 atoms in the conventional cell
Cell: a = 5.612 Å, b = 4.782 Å, c = 6.146 Å, β = 101.76 °
Mg ×1 at 0.6506 0.0000 0.7378; neighbours 2 Co at 2.92–3.23 Å, 8 Mg at 2.92–3.23 Å, 2 Zr at 3.29–3.50 Å
Mg ×1 at 0.1857 0.0000 0.9509; neighbours 1 Co at 2.93 Å, 8 Mg at 2.95–3.27 Å, 2 Zr at 3.02–3.20 Å
Mg ×1 at 0.8448 0.5000 0.0829; neighbours 9 Mg at 2.91–3.27 Å, 2 Co at 2.93 Å, 2 Zr at 3.30 Å
Mg ×1 at 0.3832 0.5000 0.2527; neighbours 7 Mg at 2.81–3.13 Å, 2 Co at 2.83 Å, 2 Zr at 3.15 Å
Mg ×1 at 0.3450 0.5000 0.7380; neighbours 9 Mg at 2.86–3.17 Å, 2 Zr at 3.21 Å
Mg ×1 at 0.8334 0.5000 0.5536; neighbours 7 Mg at 2.81–3.24 Å, 2 Co at 3.03 Å, 2 Zr at 3.03 Å
Zr ×1 at 0.1025 0.0000 0.4204; neighbours 2 Co at 2.50–3.43 Å, 12 Mg at 3.02–3.50 Å
Co ×1 at 0.6548 0.0000 0.2637; neighbours 2 Zr at 2.50–3.43 Å, 9 Mg at 2.83–3.23 Å
Volume 161.5 Å³ per formula unit, formation energy 20 kcal/mol

Cu6Y4O15
Space group P2_12_12_1 (No. 19), 100 atoms in the conventional cell
Cell: a = 6.260 Å, b = 11.059 Å, c = 22.101 Å
Y ×4 at 0.7517 0.0173 0.4531; neighbours 7 O at 2.23–2.49 Å
Y ×4 at 0.7827 0.0147 0.1164; neighbours 7 O at 2.19–2.48 Å
Y ×4 at 0.2301 0.0016 0.7109; neighbours 6 O at 2.17–2.34 Å
Y ×4 at 0.2491 0.0302 0.3732; neighbours 6 O at 2.23–2.28 Å
Cu ×4 at 0.0803 0.2505 0.4726; neighbours 4 O at 1.78–1.92 Å
Cu ×4 at 0.0639 0.2710 0.1445; neighbours 4 O at 1.79–1.88 Å
Cu ×4 at 0.0654 0.2375 0.8194; neighbours 4 O at 1.78–1.90 Å
Cu ×4 at 0.6593 0.2086 0.7263; neighbours 3 O at 1.76–1.80 Å
Cu ×4 at 0.6381 0.2915 0.3989; neighbours 3 O at 1.73–1.81 Å
Cu ×4 at 0.6346 0.2657 0.0524; neighbours 3 O at 1.75–1.81 Å
O ×4 at 0.7894 0.2405 0.4638; neighbours 3 Cu at 1.81–1.92 Å, 1 Y at 2.49 Å
O ×4 at 0.7823 0.2383 0.1214; neighbours 3 Cu at 1.81–1.90 Å, 1 Y at 2.48 Å
O ×4 at 0.7849 0.2017 0.7994; neighbours 3 Cu at 1.80–1.88 Å
O ×4 at 0.0884 0.0919 0.4591; neighbours 1 Cu at 1.78 Å, 2 Y at 2.25 Å
O ×4 at 0.0742 0.1091 0.1503; neighbours 1 Cu at 1.80 Å, 2 Y at 2.19–2.23 Å
O ×4 at 0.1653 0.0923 0.7968; neighbours 1 Cu at 1.79 Å, 2 Y at 2.18–2.23 Å
O ×4 at 0.9600 0.8975 0.6785; neighbours 1 Cu at 1.78 Å, 2 Y at 2.17–2.27 Å
O ×4 at 0.9417 0.9258 0.3795; neighbours 1 Cu at 1.79 Å, 2 Y at 2.25 Å
O ×4 at 0.8887 0.9092 0.0384; neighbours 1 Cu at 1.78 Å, 2 Y at 2.19–2.23 Å
O ×4 at 0.5114 0.1204 0.6752; neighbours 1 Cu at 1.76 Å, 2 Y at 2.33–2.36 Å
O ×4 at 0.5456 0.1413 0.3893; neighbours 1 Cu at 1.77 Å, 2 Y at 2.25–2.35 Å
O ×4 at 0.6673 0.1168 0.0279; neighbours 1 Cu at 1.75 Å, 2 Y at 2.28–2.37 Å
O ×4 at 0.4573 0.9105 0.4300; neighbours 1 Cu at 1.75 Å, 2 Y at 2.24 Å
O ×4 at 0.5020 0.8854 0.1498; neighbours 1 Cu at 1.73 Å, 2 Y at 2.34–2.38 Å
O ×4 at 0.3249 0.8661 0.7867; neighbours 1 Cu at 1.77 Å, 2 Y at 2.28–2.33 Å
Volume 382.5 Å³ per formula unit, formation energy -937 kcal/mol

BaSb2
Space group P2_1/m (No. 11), 6 atoms in the conventional cell
Cell: a = 5.146 Å, b = 4.340 Å, c = 9.362 Å, β = 101.33 °
Ba ×2 at 0.4131 0.7500 0.2853; neighbours 10 Sb at 3.51–3.98 Å, 6 Ba at 4.34–5.15 Å
Sb ×2 at 0.0473 0.7500 0.6059; neighbours 2 Sb at 2.92 Å, 6 Ba at 3.51–3.98 Å
Sb ×2 at 0.8260 0.7500 0.0212; neighbours 2 Sb at 2.89 Å, 4 Ba at 3.51–3.62 Å
Volume 102.5 Å³ per formula unit, formation energy -61 kcal/mol

Tl2MgSb2O6
Space group P1 (No. 1), 11 atoms in the conventional cell
Cell: a = 5.222 Å, b = 5.243 Å, c = 7.576 Å, α = 86.13 °, β = 83.23 °, γ = 61.59 °
Mg ×1 at 0.1775 0.7774 0.8090; neighbours 3 O at 2.00–2.17 Å
Tl ×1 at 0.8046 0.5273 0.0429; neighbours 2 O at 2.56–3.07 Å
Tl ×1 at 0.4816 0.1836 0.0254; neighbours 2 O at 2.63–2.99 Å
Sb ×1 at 0.7715 0.8998 0.5064; neighbours 6 O at 1.95–2.03 Å
Sb ×1 at 0.1068 0.2368 0.5094; neighbours 6 O at 1.95–2.03 Å
O ×1 at 0.8281 0.5663 0.3747; neighbours 2 Sb at 1.95 Å, 1 Tl at 2.56 Å
O ×1 at 0.4636 0.1998 0.3727; neighbours 2 Sb at 1.95 Å, 1 Tl at 2.63 Å
O ×1 at 0.0740 0.9617 0.3631; neighbours 2 Sb at 1.95 Å
O ×1 at 0.0439 0.5690 0.6575; neighbours 2 Sb at 2.01–2.03 Å, 1 Mg at 2.02 Å, 1 Tl at 3.07 Å
O ×1 at 0.8360 0.1393 0.6781; neighbours 2 Sb at 2.02 Å, 1 Mg at 2.17 Å, 1 Tl at 2.99 Å
O ×1 at 0.4124 0.9389 0.6608; neighbours 1 Mg at 2.00 Å, 2 Sb at 2.02 Å
Volume 181.1 Å³ per formula unit, formation energy -346 kcal/mol

TmF3
Space group Fm-3m (No. 225), 16 atoms in the conventional cell
Cell: a = 5.455 Å
Tm ×4 at 0.0000 0.0000 0.5000; neighbours 14 F at 2.36–2.73 Å
F ×8 at 0.7500 0.2500 0.2500; neighbours 4 Tm at 2.36 Å
F ×4 at 0.0000 0.5000 0.5000; neighbours 6 Tm at 2.73 Å
Volume 40.6 Å³ per formula unit

Lu4CoSn8
Space group Pmm2 (No. 25), 13 atoms in the conventional cell
Cell: a = 4.299 Å, b = 4.335 Å, c = 16.156 Å
Lu ×1 at 0.0000 0.5000 0.0948; neighbours 10 Sn at 3.10–3.40 Å, 1 Co at 3.46 Å, 6 Lu at 3.78–4.34 Å
Lu ×1 at 0.0000 0.0000 0.6061; neighbours 10 Sn at 3.08–3.24 Å, 6 Lu at 4.04–4.34 Å
Lu ×1 at 0.5000 0.0000 0.3947; neighbours 10 Sn at 3.22–3.68 Å, 4 Co at 3.35 Å, 6 Lu at 4.04–4.34 Å
Lu ×1 at 0.5000 0.5000 0.9026; neighbours 10 Sn at 3.09–3.35 Å, 6 Lu at 3.78–4.34 Å
Co ×1 at 0.0000 0.5000 0.3090; neighbours 5 Sn at 2.41–2.47 Å, 5 Lu at 3.35–3.46 Å
Sn ×1 at 0.0000 0.0000 0.2351; neighbours 2 Co at 2.47 Å, 4 Sn at 3.05 Å, 4 Lu at 3.14–3.36 Å
Sn ×1 at 0.0000 0.5000 0.7536; neighbours 4 Sn at 3.05 Å, 4 Lu at 3.22 Å
Sn ×1 at 0.5000 0.5000 0.2344; neighbours 2 Co at 2.46 Å, 4 Sn at 3.05 Å, 4 Lu at 3.12–3.38 Å
Sn ×1 at 0.5000 0.0000 0.7558; neighbours 4 Sn at 3.05 Å, 4 Lu at 3.21–3.24 Å
Sn ×1 at 0.0000 0.5000 0.4584; neighbours 1 Co at 2.41 Å, 2 Sn at 2.90 Å, 6 Lu at 3.22 Å
Sn ×1 at 0.0000 0.0000 0.9330; neighbours 2 Sn at 2.98 Å, 6 Lu at 3.09–3.40 Å
Sn ×1 at 0.5000 0.0000 0.0607; neighbours 2 Sn at 2.98 Å, 6 Lu at 3.10–3.35 Å
Sn ×1 at 0.5000 0.5000 0.5787; neighbours 2 Sn at 2.90 Å, 6 Lu at 3.08–3.68 Å
Volume 301.1 Å³ per formula unit, formation energy -162 kcal/mol

PdN2
Space group Fm-3m (No. 225), 12 atoms in the conventional cell
Cell: a = 4.925 Å
Pd ×4 at 0.0000 0.0000 0.0000; neighbours 8 N at 2.13 Å
N ×8 at 0.2500 0.7500 0.2500; neighbours 4 Pd at 2.13 Å
Volume 29.9 Å³ per formula unit, formation energy 128 kcal/mol

KBaFe4Se6
Space group Pmc2_1 (No. 26), 24 atoms in the conventional cell
Cell: a = 5.504 Å, b = 9.191 Å, c = 11.615 Å
K ×2 at 0.0000 0.2439 0.6752; neighbours 10 Se at 3.41–4.07 Å
Ba ×2 at 0.5000 0.2572 0.3222; neighbours 10 Se at 3.39–4.15 Å
Fe ×4 at 0.7506 0.4003 0.9974; neighbours 4 Se at 2.36–2.43 Å
Fe ×4 at 0.2493 0.0977 0.0020; neighbours 4 Se at 2.36–2.43 Å
Se ×2 at 0.0000 0.9479 0.8850; neighbours 2 Fe at 2.37 Å, 2 Ba at 3.41 Å, 2 K at 3.65–3.80 Å
Se ×2 at 0.5000 0.5439 0.1170; neighbours 2 Fe at 2.36 Å, 2 K at 3.44 Å, 2 Ba at 3.55–3.88 Å
Se ×2 at 0.0000 0.5365 0.8711; neighbours 2 Fe at 2.37 Å, 2 Ba at 3.39 Å, 2 K at 3.52–4.07 Å
Se ×2 at 0.5000 0.9687 0.1311; neighbours 2 Fe at 2.36 Å, 2 K at 3.41 Å, 2 Ba at 3.46–4.15 Å
Se ×2 at 0.0000 0.2523 0.1236; neighbours 4 Fe at 2.43 Å, 2 Ba at 3.59 Å
Se ×2 at 0.5000 0.2458 0.8759; neighbours 4 Fe at 2.43 Å, 2 K at 3.61 Å
Volume 293.8 Å³ per formula unit, formation energy -232 kcal/mol


# Crystal structures (±0.05 eV per atom)

Na4FeO5
Space group P1 (No. 1), 40 atoms in the conventional cell
Cell: a = 7.081 Å, b = 7.189 Å, c = 9.556 Å, α = 90.31 °, β = 90.08 °, γ = 90.86 °
Na ×1 at 0.3005 0.9217 0.2550
Na ×1 at 0.7987 0.4210 0.4957
Na ×1 at 0.2969 0.9015 0.7547
Na ×1 at 0.7976 0.4183 0.9958
Na ×1 at 0.3908 0.2079 0.9949
Na ×1 at 0.8985 0.7051 0.2544
Na ×1 at 0.3921 0.2156 0.4984
Na ×1 at 0.8943 0.7030 0.7548
Na ×1 at 0.5961 0.8033 0.5002
Na ×1 at 0.0712 0.2909 0.7484
Na ×1 at 0.5930 0.7961 0.0009
Na ×1 at 0.0899 0.2956 0.2476
Na ×1 at 0.7112 0.1113 0.2480
Na ×1 at 0.2115 0.6095 0.5005
Na ×1 at 0.7044 0.1013 0.7477
Na ×1 at 0.2095 0.6057 0.0029
Fe ×1 at 0.0103 0.9800 0.5273
Fe ×1 at 0.5149 0.5083 0.7230
Fe ×1 at 0.0084 0.9782 0.0272
Fe ×1 at 0.5088 0.4825 0.2228
O ×1 at 0.0016 0.9917 0.2078
O ×1 at 0.5044 0.5061 0.5422
O ×1 at 0.0016 0.9884 0.7080
O ×1 at 0.5006 0.4932 0.0422
O ×1 at 0.2539 0.9287 0.5035
O ×1 at 0.7470 0.4235 0.7494
O ×1 at 0.2508 0.9242 0.9989
O ×1 at 0.7507 0.4275 0.2492
O ×1 at 0.4203 0.2514 0.2504
O ×1 at 0.9245 0.7496 0.4982
O ×1 at 0.4098 0.2735 0.7535
O ×1 at 0.9216 0.7468 0.0016
O ×1 at 0.5553 0.7344 0.2574
O ×1 at 0.0532 0.2318 0.4911
O ×1 at 0.5728 0.7481 0.7536
O ×1 at 0.0519 0.2302 0.9928
O ×1 at 0.7730 0.0791 0.9909
O ×1 at 0.2732 0.5819 0.2587
O ×1 at 0.7745 0.0826 0.4918
O ×1 at 0.2609 0.5508 0.7588
Volume 121.6 Å³ per formula unit, formation energy -14.44 eV per formula unit

Ho4Ir7Ge6
Space group Im-3m (No. 229), 34 atoms in the conventional cell
Cell: a = 8.286 Å
Ho ×8 at 0.7500 0.7500 0.2500
Ge ×12 at 0.5000 0.5000 0.1829
Ir ×12 at 0.5000 0.0000 0.7500
Ir ×2 at 0.0000 0.0000 0.0000
Volume 284.4 Å³ per formula unit, formation energy -16.06 eV per formula unit
Same arrangement of atoms: Er4Os7Ge6, Er4Ir7Ge6, Sc4Os7Ge6, U4Re7Si6

Cs2KGaCl6
Space group Fm-3m (No. 225), 40 atoms in the conventional cell
Cell: a = 10.560 Å
Cs ×8 at 0.2500 0.2500 0.2500
K ×4 at 0.0000 0.5000 0.5000
Ga ×4 at 0.5000 0.5000 0.5000
Cl ×24 at 0.7229 0.0000 0.0000
Volume 294.4 Å³ per formula unit, formation energy -19.82 eV per formula unit
Same arrangement of atoms: Rb2KCrF6, Ba2EuVO6, Rb2AgSbF6, CeEu2WO6